# Relaxed crystal structures (calculated, from a machine-learned potential, ±5 kJ/mol per atom)

LuAgTe2
Space group P3m1 (No. 156), 4 atoms in the conventional cell
Cell: a = 4.351 Å, c = 7.351 Å
Lu ×1; neighbours 6 Te at 2.97–3.07 Å, 3 Ag at 3.95 Å, 6 Lu at 4.35 Å
Ag ×1; neighbours 4 Te at 2.71–2.83 Å, 3 Lu at 3.95 Å
Te ×1; neighbours 3 Ag at 2.83 Å, 3 Lu at 3.07 Å
Te ×1; neighbours 1 Ag at 2.71 Å, 3 Lu at 2.97 Å
Volume 120.5 Å³ per formula unit, formation energy -387 kJ/mol

---

TmLuAg2
Space group Fm-3m (No. 225), 16 atoms in the conventional cell
Cell: a = 7.081 Å
Tm ×4; neighbours 8 Ag at 3.07 Å, 6 Lu at 3.54 Å
Lu ×4; neighbours 8 Ag at 3.07 Å, 6 Tm at 3.54 Å
Ag ×8; neighbours 4 Tm at 3.07 Å, 4 Lu at 3.07 Å, 6 Ag at 3.54 Å
Volume 88.7 Å³ per formula unit, formation energy -115 kJ/mol